Relaxed crystal structures (calculated, ±1.5 kcal/mol per atom)

V2H
Space group I4_1/amd (No. 141), 24 atoms in the conventional cell, origin choice 2
Cell: a = 5.915 Å, c = 6.652 Å
V ×16 at 0.7520 0.7500 0.9818; neighbours 3 H at 1.78–2.09 Å, 8 V at 2.54–2.82 Å
H ×8 at 0.2500 0.7500 0.2500; neighbours 6 V at 1.78–2.09 Å
Volume 29.1 Å³ per formula unit, formation energy -11 kcal/mol

CsHgInS3
Space group C2/c (No. 15), 96 atoms in the conventional cell
Cell: a = 11.277 Å, b = 11.276 Å, c = 21.965 Å, β = 97.38 °
Cs ×8 at 0.8323 0.9371 0.0773; neighbours 8 S at 3.48–4.02 Å
Cs ×8 at 0.5814 0.1879 0.0773; neighbours 8 S at 3.48–4.02 Å
In ×8 at 0.5324 0.8125 0.3794; neighbours 4 S at 2.45–2.47 Å
In ×8 at 0.2179 0.0624 0.1215; neighbours 4 S at 2.45–2.48 Å
Hg ×8 at 0.7477 0.8124 0.2500; neighbours 4 S at 2.53–2.55 Å
Hg ×4 at 0.5000 0.5648 0.2500; neighbours 4 S at 2.53–2.55 Å
Hg ×4 at 0.5000 0.0602 0.2500; neighbours 4 S at 2.53–2.55 Å
S ×8 at 0.5761 0.6872 0.0538; neighbours 2 In at 2.47 Å, 4 Cs at 3.48–4.02 Å
S ×8 at 0.6144 0.9449 0.1780; neighbours 1 In at 2.45 Å, 2 Hg at 2.53 Å, 2 Cs at 3.51 Å
S ×8 at 0.6504 0.6801 0.3220; neighbours 1 In at 2.45 Å, 2 Hg at 2.53 Å, 2 Cs at 3.51 Å
S ×8 at 0.6743 0.9377 0.4463; neighbours 2 In at 2.47 Å, 4 Cs at 3.48–4.02 Å
S ×8 at 0.3644 0.1947 0.1786; neighbours 1 In at 2.45 Å, 2 Hg at 2.55 Å, 2 Cs at 3.51 Å
S ×8 at 0.9001 0.9302 0.3213; neighbours 1 In at 2.45 Å, 2 Hg at 2.55 Å, 2 Cs at 3.51 Å
Volume 173.1 Å³ per formula unit, formation energy -122 kcal/mol

TmGeO3
Space group Pm-3m (No. 221), 5 atoms in the conventional cell
Cell: a = 3.756 Å
Tm ×1 at 0.5000 0.5000 0.5000; neighbours 12 O at 2.66 Å
Ge ×1 at 0.0000 0.0000 0.0000; neighbours 6 O at 1.88 Å
O ×3 at 0.0000 0.0000 0.5000; neighbours 2 Ge at 1.88 Å, 4 Tm at 2.66 Å
Volume 53.0 Å³ per formula unit, formation energy -279 kcal/mol
Same arrangement of atoms: TlCoF3, CsCdO3, Ca3SbN, BaCuO3

MgV2O4F2
Space group P1 (No. 1), 9 atoms in the conventional cell
Cell: a = 5.073 Å, b = 5.080 Å, c = 5.345 Å, α = 89.87 °, β = 61.81 °, γ = 60.07 °
Mg ×1 at 0.9780 0.0140 0.0384; neighbours 2 F at 1.95–2.07 Å, 4 O at 1.98–2.26 Å
V ×1 at 0.5819 0.7280 0.1751; neighbours 4 O at 1.65–2.21 Å, 2 F at 2.00–2.09 Å
V ×1 at 0.5475 0.2702 0.6780; neighbours 4 O at 1.70–2.17 Å, 2 F at 2.08–2.15 Å
O ×1 at 0.4818 0.0384 0.3914; neighbours 2 V at 1.65–2.17 Å, 1 Mg at 2.26 Å
O ×1 at 0.6947 0.4235 0.3667; neighbours 2 V at 1.83–1.85 Å, 1 Mg at 2.03 Å
O ×1 at 0.7006 0.3266 0.8817; neighbours 2 V at 1.70–2.21 Å, 1 Mg at 2.02 Å
O ×1 at 0.0690 0.6010 0.8905; neighbours 2 V at 1.83–1.92 Å, 1 Mg at 1.98 Å
F ×1 at 0.0744 0.8520 0.3608; neighbours 2 V at 2.00–2.15 Å, 1 Mg at 2.07 Å
F ×1 at 0.4372 0.9636 0.8946; neighbours 1 Mg at 1.95 Å, 2 V at 2.08 Å
Volume 100.2 Å³ per formula unit, formation energy -571 kcal/mol

Er2CdHg
Space group Fm-3m (No. 225), 16 atoms in the conventional cell
Cell: a = 7.285 Å
Er ×8 at 0.2500 0.2500 0.2500; neighbours 4 Hg at 3.15 Å, 4 Cd at 3.15 Å, 6 Er at 3.64 Å
Cd ×4 at 0.0000 0.0000 0.0000; neighbours 8 Er at 3.15 Å
Hg ×4 at 0.5000 0.0000 0.0000; neighbours 8 Er at 3.15 Å
Volume 96.6 Å³ per formula unit, formation energy -46 kcal/mol
Same arrangement of atoms: LiYb2In, Pr2AgIn, Dy2IrAu, Yb2InGa

Co3H18C8N6O8
Space group R-3 (No. 148), 129 atoms in the conventional cell
Cell: a = 9.303 Å, c = 18.204 Å
Co ×6 at 0.0000 0.0000 0.3752; neighbours 4 C at 1.77 Å
Co ×3 at 0.0000 0.0000 0.0000; neighbours 6 N at 2.19 Å
H ×18 at 0.1920 0.8206 0.7407; neighbours 1 N at 1.02 Å
H ×18 at 0.7092 0.6340 0.3829; neighbours 1 N at 1.02 Å
H ×18 at 0.6872 0.5203 0.4541; neighbours 1 N at 1.02 Å
C ×18 at 0.0289 0.8402 0.4114; neighbours 1 O at 1.16 Å, 1 Co at 1.77 Å
C ×6 at 0.0000 0.0000 0.2778; neighbours 1 O at 1.16 Å, 1 Co at 1.77 Å
N ×18 at 0.6454 0.5155 0.4021; neighbours 3 H at 1.02 Å, 1 Co at 2.19 Å
O ×18 at 0.0436 0.7347 0.4375; neighbours 1 C at 1.16 Å
O ×6 at 0.0000 0.0000 0.2142; neighbours 1 C at 1.16 Å
Volume 454.7 Å³ per formula unit, formation energy -518 kcal/mol

Np2Rh2In
Space group P4/mbm (No. 127), 10 atoms in the conventional cell
Cell: a = 7.496 Å, c = 3.665 Å
Np ×4 at 0.6685 0.8315 0.5000; neighbours 6 Rh at 2.77–2.94 Å, 4 In at 3.34 Å, 7 Np at 3.57–3.94 Å
In ×2 at 0.5000 0.5000 0.0000; neighbours 4 Rh at 2.91 Å, 8 Np at 3.34 Å
Rh ×4 at 0.8641 0.6359 0.0000; neighbours 6 Np at 2.77–2.94 Å, 1 Rh at 2.88 Å, 2 In at 2.91 Å
Volume 103.0 Å³ per formula unit, formation energy -62 kcal/mol
Same arrangement of atoms: Pr2Rh2Cd, MgPr2Pd2, Pu2Rh2In, Nd2Au2In

CuUO6
Space group P-1 (No. 2), 16 atoms in the conventional cell
Cell: a = 5.847 Å, b = 6.035 Å, c = 7.736 Å, α = 108.58 °, β = 107.45 °, γ = 100.15 °
U ×2 at 0.3639 0.1854 0.3867; neighbours 6 O at 1.89–2.30 Å
Cu ×2 at 0.3337 0.0415 0.8430; neighbours 4 O at 1.90–1.99 Å
O ×2 at 0.6897 0.4318 0.5094; neighbours 2 U at 1.94–2.30 Å
O ×2 at 0.9776 0.0023 0.7296; neighbours 1 U at 1.89 Å, 1 Cu at 1.94 Å
O ×2 at 0.2436 0.5210 0.9723; neighbours 1 O at 1.21 Å
O ×2 at 0.3834 0.1028 0.1097; neighbours 2 Cu at 1.90–1.99 Å, 1 U at 2.08 Å
O ×2 at 0.8820 0.4640 0.1764; neighbours 1 O at 1.21 Å
O ×2 at 0.4224 0.0989 0.6383; neighbours 1 Cu at 1.92 Å, 2 U at 2.12–2.29 Å
Volume 117.7 Å³ per formula unit, formation energy -315 kcal/mol